Solid-state reactions, energies at 0 K (computed)

3 SrSe + Gd2Te3 = 3 SrTe + Gd2Se3   -11 ± 8 kcal/mol
Rb2S + CdCl2 = 2 RbCl + CdS   -67 ± 3 kcal/mol
3 NaBr + LaF3 = 3 NaF + LaBr3   42 ± 1.7 kcal/mol
4 NdCl3 + 3 HfTe2 = 2 Nd2Te3 + 3 HfCl4   81 ± 17 kcal/mol
3 K2O + 2 LaN = 2 K3N + La2O3   42 ± 10 kcal/mol
3 Na2Te + 2 LaI3 = 6 NaI + La2Te3   -74 ± 12 kcal/mol


4 LuN + 3 ZrO2 -> 2 Lu2O3 + Zr3N4   -30 ± 13 kcal/mol
YCl3 + NdF3 -> YF3 + NdCl3   -13 ± 1.3 kcal/mol
3 LiCl + GdBr3 -> 3 LiBr + GdCl3   -2 ± 1.7 kcal/mol
3 Rb2Te + Ga2S3 -> 3 Rb2S + Ga2Te3   45 ± 10 kcal/mol


3 SrF2 + La2S3 -> 3 SrS + 2 LaF3
Formation energies (kJ/mol): SrF2 −1231.9; La2S3 −1201.4; SrS −479.6; LaF3 −1724.6.
ΔE = 3×(−479.6) + 2×(−1724.6) − 3×(−1231.9) − 1×(−1201.4) ≈ 9 ± 30 kJ/mol

2 BaTe + HfSe2 -> 2 BaSe + HfTe2
Formation energies (kJ/mol): BaTe −405.5; HfSe2 −444.5; BaSe −462.1; HfTe2 −286.6.
ΔE = 2×(−462.1) + 1×(−286.6) − 2×(−405.5) − 1×(−444.5) ≈ 45 ± 20 kJ/mol

3 ZnO + Sc2Te3 -> 3 ZnTe + Sc2O3
Formation energies (kJ/mol): ZnO −352.3; Sc2Te3 −690.5; ZnTe −117.2; Sc2O3 −1922.5.
ΔE = 3×(−117.2) + 1×(−1922.5) − 3×(−352.3) − 1×(−690.5) ≈ −527 ± 30 kJ/mol

2 CdCl2 + ZrBr4 -> 2 CdBr2 + ZrCl4
Formation energies (kJ/mol): CdCl2 −394; ZrBr4 −697; CdBr2 −305; ZrCl4 −988.
ΔE = 2×(−305) + 1×(−988) − 2×(−394) − 1×(−697) = −113 ± 8 kJ/mol

Ag2Se + BaS -> Ag2S + BaSe
Formation energies (kJ/mol): Ag2Se −41.4; BaS −473.4; Ag2S −29.8; BaSe −462.1.
ΔE = 1×(−29.8) + 1×(−462.1) − 1×(−41.4) − 1×(−473.4) ≈ 23 ± 14 kJ/mol

3 MgS + 2 LaBr3 -> 3 MgBr2 + La2S3
Formation energies (kJ/mol): MgS −336.8; LaBr3 −885.0; MgBr2 −512.0; La2S3 −1201.4.
ΔE = 3×(−512.0) + 1×(−1201.4) − 3×(−336.8) − 2×(−885.0) ≈ 43 ± 30 kJ/mol

2 CsCl + CaSe -> Cs2Se + CaCl2
Formation energies (kJ/mol): CsCl −444; CaSe −447; Cs2Se −374; CaCl2 −801.
ΔE = 1×(−374) + 1×(−801) − 2×(−444) − 1×(−447) = 160 ± 17 kJ/mol

2 Sc2Se3 + 3 HfBr4 -> 4 ScBr3 + 3 HfSe2
Formation energies (kJ/mol): Sc2Se3 −950.3; HfBr4 −708.7; ScBr3 −711.1; HfSe2 −444.5.
ΔE = 4×(−711.1) + 3×(−444.5) − 2×(−950.3) − 3×(−708.7) ≈ −151 ± 70 kJ/mol